# Polymorphs of Mg14CoVO16 (computed, from a machine-learned potential, ±20 kJ/mol)

1) Pmmm, 296.1 Å³ per formula unit, relative energy 1.0 kJ/mol
   Mg: 6 O at 2.07–2.11 Å
   V: 6 O at 2.10–2.13 Å
   Co: 6 O at 2.09–2.13 Å
   O: 4 to 6 Mg at 2.07–2.11 Å, 0 to 2 Co at 2.09–2.13 Å, 0 to 2 V at 2.10–2.13 Å
2) P4/mmm, 296.0 Å³ per formula unit, relative energy 0.0 kJ/mol
   Mg: 6 O at 2.07–2.11 Å
   V: 6 O at 2.10–2.13 Å
   Co: 6 O at 2.10–2.12 Å
   O: 4 to 6 Mg at 2.07–2.11 Å, 0 to 2 Co at 2.10–2.12 Å, 0 to 2 V at 2.10–2.13 Å

# Polymorphs of Li2Co3VO8 (±7 meV/atom)

A) P6_3mc, 123.7 Å³ per formula unit, energy above the lowest 20 meV/atom; a = 5.625 Å, c = 9.027 Å
   Li (0.667, 0.333, 0.396): 4 O at 1.90 Å
   Li (0.000, 0.000, 0.498): 4 O at 1.70–1.88 Å
   V (0.667, 0.333, 0.000): 6 O at 1.79–2.04 Å
   Co (0.829, 0.658, 0.715): 6 O at 1.85–2.00 Å
   O (0.828, 0.657, 0.094): 1 V at 1.79 Å, 1 Li at 1.88 Å, 2 Co at 2.00 Å
   O (0.521, 0.479, 0.838): 2 Co at 1.87 Å, 1 Li at 1.90 Å, 1 V at 2.04 Å
   O (0.667, 0.333, 0.608): 3 Co at 1.85 Å, 1 Li at 1.92 Å
   O (0.000, 0.000, 0.809): 1 Li at 1.70 Å, 3 Co at 1.87 Å

B) R3m, 126.4 Å³ per formula unit, energy above the lowest 0 meV/atom; a = 5.694 Å, c = 13.500 Å
   Li (0.667, 0.333, 0.213): 4 O at 1.91 Å
   Li (0.667, 0.333, 0.462): 4 O at 1.84–1.86 Å
   V (0.667, 0.333, 0.820): 6 O at 1.82–1.97 Å, 3 Co at 2.65 Å
   Co (0.502, 0.498, 1.000): 6 O at 1.89–1.94 Å, 1 V at 2.65 Å
   O (0.375, 0.187, 0.919): 2 Co at 1.89 Å, 1 Li at 1.93 Å, 1 V at 1.97 Å
   O (0.667, 0.333, 0.598): 1 Li at 1.84 Å, 3 Co at 1.90 Å
   O (0.511, 0.022, 0.748): 1 V at 1.82 Å, 1 Li at 1.86 Å, 2 Co at 1.94 Å
   O (0.667, 0.333, 0.071): 3 Co at 1.89 Å, 1 Li at 1.91 Å

# Polymorphs of Li2CoV3O8

a) P1, 136.2 Å³ per formula unit, relative energy 38 meV/atom; a = 5.670 Å, b = 5.780 Å, c = 9.991 Å, α = 90.3 °, β = 105.9 °, γ = 118.7 °
   Li: 4 O at 1.91–1.98 Å
   V: 6 O at 1.78–2.11 Å, 1 to 2 V at 2.81–2.87 Å
   Co: 6 O at 1.92–1.94 Å
   O: 2 to 3 V at 1.78–2.11 Å, 1 Li at 1.91–1.98 Å, 0 to 1 Co at 1.92–1.94 Å

b) P2_13, 140.0 Å³ per formula unit, relative energy 3 meV/atom; a = 8.242 Å
   Li: 4 to 6 O at 1.92–2.16 Å
   V: 6 O at 1.79–1.99 Å, 2 V at 2.86 Å
   Co: 4 O at 1.95–1.98 Å
   O: 2 to 3 V at 1.79–1.99 Å, 0 to 2 Li at 1.92–2.16 Å, 0 to 1 Co at 1.95–1.98 Å

c) Cm, 143.9 Å³ per formula unit, relative energy 42 meV/atom; a = 11.838 Å, b = 3.936 Å, c = 6.426 Å, β = 106.0 °
   Li: 5 O at 1.97–2.09 Å
   V: 6 O at 1.62–2.36 Å
   Co: 6 O at 1.99–2.21 Å
   O: 1 to 3 V at 1.62–2.36 Å, 0 to 2 Li at 1.97–2.09 Å, 0 to 2 Co at 1.99–2.21 Å

d) R3, 140.0 Å³ per formula unit, relative energy 0 meV/atom; a = 11.643 Å, c = 14.311 Å
   Li: 4 to 6 O at 1.90–2.18 Å
   V: 6 O at 1.72–2.07 Å, 1 to 2 V at 2.86–2.88 Å
   Co: 4 O at 1.94–1.98 Å
   O: 2 to 3 V at 1.72–2.07 Å, 0 to 2 Li at 1.90–2.18 Å, 0 to 1 Co at 1.94–1.98 Å

# Polymorphs of CoV2P2O10 (±10 kJ/mol)

a) P2_1/c, 169.0 Å³ per formula unit, relative energy 0.0 kJ/mol; a = 6.301 Å, b = 7.260 Å, c = 7.388 Å, β = 90.4 °
   V (0.738, 0.280, 0.328): 6 O at 1.64–2.31 Å
   Co (0.000, 0.000, 0.500): 6 O at 2.04–2.08 Å
   P (0.750, 0.877, 0.125): 4 O at 1.51–1.55 Å
   O (0.053, 0.251, 0.382): 1 P at 1.55 Å, 1 V at 2.03 Å, 1 Co at 2.04 Å
   O (0.440, 0.249, 0.855): 1 P at 1.52 Å, 1 V at 1.90 Å
   O (0.264, 0.491, 0.547): 1 P at 1.51 Å, 1 V at 1.91 Å
   O (0.778, 0.495, 0.791): 1 P at 1.55 Å, 1 V at 2.03 Å, 1 Co at 2.07 Å
   O (0.761, 0.342, 0.116): 2 V at 1.64–2.31 Å, 1 Co at 2.08 Å

b) P2_1/c, 168.3 Å³ per formula unit, relative energy 6.7 kJ/mol; a = 7.255 Å, b = 7.248 Å, c = 7.396 Å, β = 120.0 °
   V (0.763, 0.778, 0.959): 6 O at 1.64–2.32 Å
   Co (0.500, 0.000, 0.500): 6 O at 2.04–2.08 Å
   P (0.750, 0.123, 0.248): 4 O at 1.51–1.55 Å
   O (0.741, 0.657, 0.237): 2 V at 1.64–2.32 Å, 1 Co at 2.08 Å
   O (0.938, 0.252, 0.360): 1 P at 1.51 Å, 1 V at 1.90 Å
   O (0.766, 0.492, 0.587): 1 P at 1.51 Å, 1 V at 1.91 Å
   O (0.450, 0.751, 0.858): 1 P at 1.55 Å, 1 V at 2.02 Å, 1 Co at 2.04 Å
   O (0.276, 0.003, 0.596): 1 P at 1.55 Å, 1 V at 2.03 Å, 1 Co at 2.08 Å

# Crystal structure (±3 kJ/mol per atom)

Li4CoCu2V3P6O24
Space group P1 (No. 1), 40 atoms in the conventional cell
Cell: a = 8.260 Å, b = 8.381 Å, c = 8.543 Å, α = 62.52 °, β = 64.10 °, γ = 61.19 °
Li ×1 at 0.1362 0.7839 0.6522; neighbours 4 O at 1.92–2.12 Å
Li ×1 at 0.8433 0.2289 0.3311; neighbours 4 O at 1.90–2.10 Å
Li ×1 at 0.2375 0.5766 0.3603; neighbours 4 O at 1.96–2.04 Å
Li ×1 at 0.5775 0.8334 0.3341; neighbours 3 O at 1.95–2.07 Å
V ×1 at 0.3565 0.3565 0.9235; neighbours 6 O at 1.81–2.04 Å
V ×1 at 0.1407 0.1561 0.5497; neighbours 6 O at 1.92–2.15 Å
V ×1 at 0.6340 0.6485 0.0596; neighbours 6 O at 1.90–2.07 Å
Co ×1 at 0.8476 0.8538 0.4385; neighbours 6 O at 2.01–2.28 Å
Cu ×1 at 0.9979 0.0078 0.9911; neighbours 2 O at 2.09–2.12 Å
Cu ×1 at 0.7411 0.4356 0.6308; neighbours 4 O at 1.99–2.24 Å
P ×1 at 0.7517 0.0408 0.7504; neighbours 4 O at 1.49–1.58 Å
P ×1 at 0.0336 0.4650 0.7503; neighbours 4 O at 1.49–1.55 Å
P ×1 at 0.4499 0.7510 0.7386; neighbours 4 O at 1.50–1.55 Å
P ×1 at 0.5255 0.2596 0.2449; neighbours 4 O at 1.52–1.55 Å
P ×1 at 0.9676 0.5396 0.2343; neighbours 4 O at 1.51–1.57 Å
P ×1 at 0.2407 0.9688 0.2310; neighbours 4 O at 1.51–1.55 Å
O ×1 at 0.8744 0.4997 0.9172; neighbours 1 P at 1.49 Å, 1 V at 1.97 Å
O ×1 at 0.4792 0.6944 0.9215; neighbours 1 P at 1.50 Å, 1 V at 1.90 Å
O ×1 at 0.6762 0.8893 0.9031; neighbours 1 P at 1.49 Å, 1 V at 1.94 Å
O ×1 at 0.9491 0.0107 0.7653; neighbours 1 P at 1.58 Å, 1 Li at 2.12 Å, 1 Cu at 2.12 Å, 1 V at 2.15 Å
O ×1 at 0.7873 0.0390 0.5604; neighbours 1 P at 1.52 Å, 1 Li at 1.90 Å, 1 Co at 2.01 Å
O ×1 at 0.6103 0.2439 0.7610; neighbours 1 P at 1.55 Å, 1 Cu at 1.99 Å, 1 V at 1.99 Å
O ×1 at 0.0103 0.3292 0.6939; neighbours 1 P at 1.54 Å, 1 V at 1.94 Å, 1 Cu at 2.17 Å
O ×1 at 0.2322 0.3607 0.7889; neighbours 1 P at 1.55 Å, 1 V at 1.83 Å
O ×1 at 0.3270 0.2984 0.3829; neighbours 1 P at 1.53 Å, 1 Li at 2.02 Å, 1 V at 2.03 Å
O ×1 at 0.3534 0.6249 0.7517; neighbours 1 P at 1.55 Å, 1 Li at 1.92 Å, 1 V at 2.04 Å
O ×1 at 0.6507 0.0479 0.2831; neighbours 1 P at 1.52 Å, 1 Li at 1.97 Å, 1 Co at 2.10 Å
O ×1 at 0.9638 0.3440 0.3897; neighbours 1 P at 1.57 Å, 1 Li at 1.99 Å, 1 V at 2.01 Å, 1 Cu at 2.24 Å
O ×1 at 0.0480 0.6496 0.5902; neighbours 1 P at 1.54 Å, 2 Li at 1.94–2.04 Å, 1 Co at 2.11 Å
O ×1 at 0.3227 0.9620 0.6855; neighbours 1 P at 1.52 Å, 1 V at 1.92 Å
O ×1 at 0.6207 0.3823 0.2363; neighbours 1 P at 1.53 Å, 1 Li at 1.94 Å, 1 V at 2.06 Å
O ×1 at 0.6403 0.7208 0.5822; neighbours 1 P at 1.55 Å, 1 Cu at 2.01 Å, 1 Li at 2.07 Å, 1 Co at 2.10 Å
O ×1 at 0.7620 0.6398 0.2146; neighbours 1 P at 1.54 Å, 1 Li at 1.95 Å, 1 V at 1.98 Å
O ×1 at 0.0059 0.6658 0.2870; neighbours 1 P at 1.52 Å, 1 Li at 1.96 Å, 1 Co at 2.07 Å
O ×1 at 0.3749 0.7625 0.2350; neighbours 1 P at 1.53 Å, 1 Li at 1.99 Å, 1 V at 2.07 Å
O ×1 at 0.2130 0.9735 0.4211; neighbours 1 P at 1.55 Å, 1 Li at 1.95 Å, 1 V at 2.00 Å
O ×1 at 0.0446 0.0142 0.2095; neighbours 1 P at 1.55 Å, 1 Cu at 2.09 Å, 1 Li at 2.10 Å, 1 Co at 2.28 Å
O ×1 at 0.3382 0.1093 0.0849; neighbours 1 P at 1.51 Å, 1 V at 1.92 Å
O ×1 at 0.4948 0.3343 0.0529; neighbours 1 P at 1.55 Å, 1 V at 1.81 Å
O ×1 at 0.1168 0.4980 0.0619; neighbours 1 P at 1.51 Å, 1 V at 1.93 Å
Volume 441.9 Å³ per formula unit, formation energy -9158 kJ/mol

# Crystal structures (±0.05 eV per atom)

MgCu2V2O8
Space group C2/m (No. 12), 26 atoms in the conventional cell
Cell: a = 10.174 Å, b = 5.815 Å, c = 5.569 Å, β = 118.64 °
Mg ×2 at 0.0000 0.5000 0.5000; neighbours 6 O at 2.08–2.10 Å
V ×4 at 0.8650 0.0000 0.6123; neighbours 4 O at 1.66–1.86 Å
Cu ×4 at 0.7500 0.7500 0.0000; neighbours 4 O at 1.95–1.98 Å
O ×4 at 0.7674 0.5000 0.2462; neighbours 1 V at 1.86 Å, 2 Cu at 1.95 Å, 1 Mg at 2.10 Å
O ×8 at 0.9725 0.2330 0.7197; neighbours 1 V at 1.66 Å, 1 Mg at 2.08 Å
O ×4 at 0.7682 0.0000 0.2549; neighbours 1 V at 1.75 Å, 2 Cu at 1.98 Å
Volume 144.6 Å³ per formula unit, formation energy -26.42 eV per formula unit

CeFeCo
Space group Imma (No. 74), 12 atoms in the conventional cell
Cell: a = 4.924 Å, b = 5.333 Å, c = 7.218 Å
Ce ×4 at 0.0000 0.2500 0.8760; neighbours 6 Co at 2.94–3.02 Å, 6 Fe at 2.97–3.07 Å, 6 Ce at 3.06–4.92 Å
Fe ×4 at 0.2500 0.7500 0.7500; neighbours 2 Fe at 2.46 Å, 4 Co at 2.56 Å, 6 Ce at 2.97–3.07 Å
Co ×4 at 0.5000 0.0000 0.0000; neighbours 4 Fe at 2.56 Å, 2 Co at 2.67 Å, 6 Ce at 2.94–3.02 Å
Volume 47.4 Å³ per formula unit, formation energy -0.40 eV per formula unit

Rb2MnF4
Space group I4/mmm (No. 139), 14 atoms in the conventional cell
Cell: a = 4.199 Å, c = 13.771 Å
Rb ×4 at 0.5000 0.5000 0.8528; neighbours 9 F at 2.76–2.97 Å
Mn ×2 at 0.5000 0.5000 0.5000; neighbours 6 F at 2.10 Å
F ×4 at 0.5000 0.5000 0.6528; neighbours 1 Mn at 2.10 Å, 5 Rb at 2.76–2.97 Å
F ×4 at 0.5000 0.0000 0.5000; neighbours 2 Mn at 2.10 Å, 4 Rb at 2.92 Å
Volume 121.4 Å³ per formula unit, formation energy -21.19 eV per formula unit
Same arrangement of atoms: Rb2MnCl4, Ca2MnO4, Rb2UO4, Sr2MoO4